## Average Na voltages between lowest structures, 0 K (computed, ±0.13 V)

composition without Na  step                Na per unit of it  voltage against Na metal (V)
KMnO2                   KMnO2 to KNaMnO2    0 to 1             0.58
KW4O12                  KW4O12 to KNaW4O12  0 to 1             2.25
K2MnO4                  K2MnO4 to K2NaMnO4  0 to 1             2.70

---

## Average Na voltages between lowest structures, 0 K (±0.15 V)

composition without Na  step                       Na per unit of it  voltage against Na metal (V)
LiMnCPO7                NaLiMnCPO7 to Na2LiMnCPO7  1 to 2             3.33
LiMnP2O7                LiMnP2O7 to NaLiMnP2O7     0 to 1             3.43

---

composition without Na  step                      Na per unit of it  voltage against Na metal (V)
LiNi3O6                 LiNi3O6 to Na2LiNi3O6     0 to 2             2.99
Li2CoCPO7               Li2CoCPO7 to NaLi2CoCPO7  0 to 1             3.76
Li2FeCPO7               Li2FeCPO7 to NaLi2FeCPO7  0 to 1             2.73
Li2MnCPO7               Li2MnCPO7 to NaLi2MnCPO7  0 to 1             3.56